Crystal structure (calculated, from a machine-learned potential, ±3 kJ/mol per atom)

CsAuO3
Space group Cm (No. 8), 10 atoms in the conventional cell
Cell: a = 5.967 Å, b = 5.871 Å, c = 4.210 Å, β = 91.38 °
Cs ×2; neighbours 12 O at 2.88–3.10 Å
Au ×2; neighbours 6 O at 2.05–2.19 Å
O ×2; neighbours 2 Au at 2.06–2.19 Å, 4 Cs at 2.88–3.09 Å
O ×4; neighbours 2 Au at 2.05–2.17 Å, 4 Cs at 2.89–3.10 Å
Volume 73.7 Å³ per formula unit, formation energy -15 kJ/mol